Relaxed crystal structure (computed, ±0.05 eV/atom)

MgRuN2
Space group Pna2_1 (No. 33), 16 atoms in the conventional cell
Cell: a = 5.711 Å, b = 6.545 Å, c = 5.304 Å
Mg ×4 at 0.5909 0.8758 0.9985
Ru ×4 at 0.5689 0.3615 0.0095
N ×4 at 0.5682 0.3911 0.3671
N ×4 at 0.6081 0.8712 0.3948
Volume 49.6 Å³ per formula unit, formation energy 0.038 eV/atom